Crystal structures (calculated, machine-learned potential, ±0.05 eV per atom)

### SrAl
Space group P2_13 (No. 198), 64 atoms in the conventional cell
Cell: a = 12.684 Å
Sr ×12 at 0.7010 0.4367 0.4826
Sr ×4 at 0.7958 0.2042 0.7042
Sr ×4 at 0.3076 0.1924 0.8076
Sr ×12 at 0.8036 0.0624 0.9990
Al ×4 at 0.5631 0.9369 0.0631
Al ×4 at 0.9366 0.5634 0.4366
Al ×12 at 0.7578 0.1789 0.4247
Al ×12 at 0.7364 0.3123 0.9339
Volume 63.8 Å³ per formula unit, formation energy -0.41 eV per formula unit
Same arrangement of atoms: SrGa

---

### KAg2AsO4
Space group I-42m (No. 121), 16 atoms in the conventional cell
Cell: a = 5.881 Å, c = 6.994 Å
K ×2 at 0.0000 0.0000 0.0000
Ag ×4 at 0.5000 0.0000 0.7500
As ×2 at 0.0000 0.0000 0.5000
O ×8 at 0.8322 0.8322 0.3632
Volume 121.0 Å³ per formula unit, formation energy -9.90 eV per formula unit
Same arrangement of atoms: KAg2PS4

---

### ZnNiO3
Space group Pnma (No. 62), 20 atoms in the conventional cell
Cell: a = 5.092 Å, b = 7.159 Å, c = 4.903 Å
Zn ×4 at 0.0592 0.7500 0.4790
Ni ×4 at 0.0000 0.5000 0.0000
O ×4 at 0.5586 0.2500 0.3697
O ×8 at 0.2971 0.9283 0.1969
Volume 44.7 Å³ per formula unit, formation energy -5.38 eV per formula unit